# Crystal structures (computed, ±3 kJ/mol per atom)

### Li2CrFe3O8
Space group C222_1 (No. 20), 112 atoms in the conventional cell
Cell: a = 11.544 Å, b = 11.676 Å, c = 8.253 Å
Li ×8 at 0.8755 0.3743 0.3779; neighbours 4 O at 1.92–2.00 Å
Li ×8 at 0.8747 0.8751 0.3796; neighbours 4 O at 1.93–1.98 Å
Cr ×4 at 0.0000 0.3748 0.7500; neighbours 6 O at 1.96 Å
Cr ×4 at 0.8709 0.0000 0.0000; neighbours 6 O at 1.88–1.96 Å
Fe ×4 at 0.3766 0.0000 0.0000; neighbours 6 O at 1.97–2.03 Å
Fe ×8 at 0.2515 0.1232 0.2512; neighbours 6 O at 1.86–1.90 Å
Fe ×8 at 0.1262 0.2502 0.5022; neighbours 6 O at 1.95–2.05 Å
Fe ×4 at 0.0000 0.8773 0.7500; neighbours 6 O at 2.01–2.03 Å
O ×8 at 0.3719 0.9855 0.7562; neighbours 2 Fe at 1.88–2.02 Å, 1 Cr at 1.97 Å, 1 Li at 1.98 Å
O ×8 at 0.9885 0.3730 0.9874; neighbours 1 Li at 1.92 Å, 2 Fe at 1.95–1.97 Å, 1 Cr at 1.96 Å
O ×8 at 0.1322 0.2341 0.2604; neighbours 3 Fe at 1.89–2.01 Å, 1 Li at 2.00 Å
O ×8 at 0.2423 0.1179 0.4807; neighbours 2 Fe at 1.90–2.05 Å, 1 Cr at 1.91 Å, 1 Li at 1.93 Å
O ×8 at 0.2554 0.1249 0.0263; neighbours 3 Fe at 1.86–2.03 Å, 1 Li at 1.93 Å
O ×8 at 0.1300 0.2657 0.7465; neighbours 2 Fe at 1.89–2.02 Å, 1 Cr at 1.97 Å, 1 Li at 1.98 Å
O ×8 at 0.9830 0.8833 0.9939; neighbours 1 Cr at 1.88 Å, 1 Li at 1.95 Å, 2 Fe at 2.01–2.02 Å
O ×8 at 0.8664 0.9897 0.7634; neighbours 2 Fe at 1.90–2.03 Å, 1 Cr at 1.96 Å, 1 Li at 1.97 Å
Volume 139.0 Å³ per formula unit, formation energy -2459 kJ/mol

### Li4Cr3Fe3O12
Space group F222 (No. 22), 88 atoms in the conventional cell
Cell: a = 5.528 Å, b = 8.963 Å, c = 16.471 Å
Li ×8 at 0.0000 0.5000 0.8299; neighbours 6 O at 1.93–2.43 Å
Li ×8 at 0.2500 0.2500 0.0801; neighbours 4 O at 1.93–1.95 Å
Cr ×8 at 0.7500 0.2500 0.0857; neighbours 6 O at 1.95–1.99 Å
Cr ×4 at 0.2500 0.2500 0.2500; neighbours 6 O at 1.90–1.93 Å
Fe ×4 at 0.0000 0.5000 0.0000; neighbours 6 O at 1.98–2.00 Å
Fe ×8 at 0.0000 0.0000 0.1639; neighbours 6 O at 1.93–2.06 Å
O ×8 at 0.0000 0.7234 0.0000; neighbours 2 Li at 1.93 Å, 2 Cr at 1.99 Å, 1 Fe at 2.00 Å
O ×16 at 0.4876 0.2708 0.1670; neighbours 2 Cr at 1.90–1.98 Å, 2 Li at 1.95–2.43 Å, 1 Fe at 2.06 Å
O ×16 at 0.2426 0.5325 0.0869; neighbours 2 Fe at 1.93–1.98 Å, 1 Li at 1.94 Å, 1 Cr at 1.95 Å
O ×8 at 0.2500 0.0347 0.2500; neighbours 1 Cr at 1.93 Å, 2 Li at 1.93 Å, 2 Fe at 2.00 Å
Volume 204.0 Å³ per formula unit, formation energy -4233 kJ/mol

### Li2CrFe3O8
Space group Cc (No. 9), 56 atoms in the conventional cell
Cell: a = 5.834 Å, b = 10.059 Å, c = 9.279 Å, β = 90.23 °
Li ×4 at 0.9963 0.3329 0.1025; neighbours 4 O at 1.90–1.95 Å
Li ×4 at 0.9993 0.0012 0.0088; neighbours 4 O at 1.76–2.00 Å
Cr ×4 at 0.9966 0.3321 0.5056; neighbours 6 O at 1.81–2.00 Å
Fe ×4 at 0.7605 0.4130 0.7834; neighbours 6 O at 1.90–2.09 Å
Fe ×4 at 0.2395 0.4162 0.7847; neighbours 6 O at 1.92–2.14 Å
Fe ×4 at 0.9943 0.1724 0.7840; neighbours 6 O at 1.91–2.15 Å
O ×4 at 0.7656 0.4146 0.4097; neighbours 1 Cr at 1.81 Å, 1 Li at 2.00 Å, 2 Fe at 2.09–2.15 Å
O ×4 at 0.0002 0.4790 0.6511; neighbours 1 Li at 1.94 Å, 2 Fe at 1.97 Å, 1 Cr at 2.00 Å
O ×4 at 0.0009 0.3327 0.8979; neighbours 1 Li at 1.90 Å, 3 Fe at 1.93 Å
O ×4 at 0.5028 0.4992 0.6990; neighbours 1 Li at 1.76 Å, 3 Fe at 1.90–1.92 Å
O ×4 at 0.2445 0.4143 0.4051; neighbours 1 Cr at 1.91 Å, 1 Li at 1.96 Å, 2 Fe at 2.04 Å
O ×4 at 0.7780 0.2596 0.6506; neighbours 1 Li at 1.94 Å, 2 Fe at 1.97 Å, 1 Cr at 1.99 Å
O ×4 at 0.2160 0.2614 0.6536; neighbours 1 Li at 1.95 Å, 2 Fe at 1.98 Å, 1 Cr at 2.00 Å
O ×4 at 0.0052 0.8256 0.9099; neighbours 1 Cr at 1.82 Å, 1 Li at 1.99 Å, 2 Fe at 2.09–2.14 Å
Volume 136.1 Å³ per formula unit, formation energy -2420 kJ/mol

### Li4Cr2Fe5O12
Space group P1 (No. 1), 46 atoms in the conventional cell
Cell: a = 5.004 Å, b = 8.851 Å, c = 9.675 Å, α = 90.14 °, β = 100.96 °, γ = 90.12 °
Li ×1 at 0.9908 0.9099 0.7443; neighbours 6 O at 1.97–2.22 Å
Li ×1 at 0.5080 0.9203 0.2598; neighbours 6 O at 2.00–2.24 Å
Li ×1 at 0.2398 0.5840 0.5030; neighbours 6 O at 1.97–2.22 Å
Li ×1 at 0.4984 0.5843 0.2582; neighbours 6 O at 2.01–2.24 Å
Li ×1 at 0.0099 0.4108 0.2566; neighbours 6 O at 1.97–2.20 Å
Li ×1 at 0.4906 0.4225 0.7390; neighbours 6 O at 2.00–2.22 Å
Li ×1 at 0.7604 0.0826 0.4966; neighbours 6 O at 1.97–2.21 Å
Li ×1 at 0.5016 0.0833 0.7432; neighbours 6 O at 2.01–2.24 Å
Cr ×1 at 0.7501 0.7503 0.5041; neighbours 6 O at 1.97–2.04 Å
Cr ×1 at 0.2533 0.7464 0.9981; neighbours 6 O at 1.96–2.04 Å
Cr ×1 at 0.7480 0.2477 0.0014; neighbours 6 O at 1.97–2.03 Å
Cr ×1 at 0.2495 0.2507 0.4958; neighbours 6 O at 1.97–2.04 Å
Fe ×1 at 0.7570 0.9244 0.0068; neighbours 6 O at 2.04–2.12 Å
Fe ×1 at 0.2488 0.9292 0.4950; neighbours 6 O at 1.98–2.05 Å
Fe ×1 at 0.0056 0.7511 0.2595; neighbours 6 O at 1.96–2.16 Å
Fe ×1 at 0.7600 0.5810 0.9958; neighbours 6 O at 1.98–2.11 Å
Fe ×1 at 0.4812 0.7419 0.7385; neighbours 6 O at 1.95–2.18 Å
Fe ×1 at 0.7516 0.4303 0.5048; neighbours 6 O at 1.98–2.05 Å
Fe ×1 at 0.2516 0.4174 0.9953; neighbours 6 O at 2.00–2.08 Å
Fe ×1 at 0.9926 0.2497 0.7387; neighbours 6 O at 1.96–2.13 Å
Fe ×1 at 0.5186 0.2389 0.2623; neighbours 6 O at 1.94–2.19 Å
Fe ×1 at 0.2306 0.0726 0.0043; neighbours 6 O at 2.00–2.16 Å
O ×1 at 0.8780 0.9006 0.3814; neighbours 2 Fe at 1.96–1.98 Å, 1 Cr at 1.97 Å, 2 Li at 2.00–2.10 Å
O ×1 at 0.1398 0.8985 0.1219; neighbours 1 Cr at 1.96 Å, 3 Fe at 2.02–2.07 Å, 1 Li at 2.07 Å
O ×1 at 0.1260 0.7664 0.6177; neighbours 2 Fe at 1.95–2.04 Å, 2 Li at 1.97–2.10 Å, 1 Cr at 1.99 Å
O ×1 at 0.8684 0.7535 0.8866; neighbours 3 Fe at 1.99–2.18 Å, 1 Cr at 2.02 Å, 1 Li at 2.12 Å
O ×1 at 0.6157 0.9043 0.6249; neighbours 1 Cr at 1.99 Å, 2 Fe at 2.00–2.03 Å, 3 Li at 2.01–2.21 Å
O ×1 at 0.3677 0.9063 0.8811; neighbours 1 Cr at 1.97 Å, 2 Li at 2.09–2.24 Å, 3 Fe at 2.09–2.15 Å
O ×1 at 0.8696 0.5930 0.3810; neighbours 1 Cr at 1.99 Å, 3 Li at 2.00–2.20 Å, 2 Fe at 2.03 Å
O ×1 at 0.3744 0.7587 0.3783; neighbours 2 Fe at 1.98–2.05 Å, 3 Li at 2.03–2.15 Å, 1 Cr at 2.04 Å
O ×1 at 0.1294 0.5869 0.1193; neighbours 3 Fe at 2.00–2.16 Å, 1 Cr at 2.01 Å, 2 Li at 2.07–2.20 Å
O ×1 at 0.6316 0.7416 0.1211; neighbours 1 Cr at 2.04 Å, 3 Fe at 2.05–2.12 Å, 2 Li at 2.12–2.24 Å
O ×1 at 0.3871 0.5871 0.8817; neighbours 3 Fe at 1.98–2.07 Å, 1 Cr at 2.00 Å, 1 Li at 2.14 Å
O ×1 at 0.6110 0.5917 0.6172; neighbours 2 Fe at 1.96–2.00 Å, 2 Li at 1.97–2.07 Å, 1 Cr at 1.99 Å
O ×1 at 0.1213 0.4009 0.6184; neighbours 2 Fe at 1.96–1.98 Å, 1 Cr at 1.97 Å, 2 Li at 2.00–2.12 Å
O ×1 at 0.8727 0.4044 0.8842; neighbours 1 Cr at 1.97 Å, 3 Fe at 2.00–2.13 Å, 1 Li at 2.15 Å
O ×1 at 0.8736 0.2663 0.3819; neighbours 2 Fe at 1.94–2.04 Å, 2 Li at 1.97–2.11 Å, 1 Cr at 2.00 Å
O ×1 at 0.3848 0.4036 0.3748; neighbours 1 Cr at 1.99 Å, 3 Li at 2.00–2.22 Å, 2 Fe at 2.01–2.03 Å
O ×1 at 0.1311 0.2540 0.1135; neighbours 3 Fe at 2.01–2.19 Å, 1 Cr at 2.02 Å, 1 Li at 2.13 Å
O ×1 at 0.6259 0.4082 0.1171; neighbours 1 Cr at 1.98 Å, 3 Fe at 2.02–2.19 Å, 2 Li at 2.13–2.24 Å
O ×1 at 0.6251 0.2609 0.6221; neighbours 2 Fe at 1.97–2.05 Å, 3 Li at 2.02–2.18 Å, 1 Cr at 2.04 Å
O ×1 at 0.8697 0.0945 0.8748; neighbours 1 Cr at 2.00 Å, 3 Fe at 2.00–2.12 Å, 2 Li at 2.03–2.22 Å
O ×1 at 0.1311 0.0936 0.6187; neighbours 1 Cr at 1.99 Å, 3 Li at 2.00–2.22 Å, 2 Fe at 2.01–2.04 Å
O ×1 at 0.3686 0.2484 0.8801; neighbours 3 Fe at 2.02–2.16 Å, 1 Cr at 2.03 Å, 2 Li at 2.16–2.22 Å
O ×1 at 0.3887 0.0907 0.3834; neighbours 2 Fe at 1.95–2.00 Å, 2 Li at 1.97–2.08 Å, 1 Cr at 1.99 Å
O ×1 at 0.6109 0.0912 0.1178; neighbours 1 Cr at 1.99 Å, 3 Fe at 2.01–2.04 Å, 1 Li at 2.17 Å
Volume 210.3 Å³ per formula unit, formation energy -4389 kJ/mol

### Li2Cr3FeO8
Space group Cm (No. 8), 28 atoms in the conventional cell
Cell: a = 10.003 Å, b = 5.781 Å, c = 5.787 Å, β = 125.37 °
Li ×2 at 0.6225 0.5000 0.3748; neighbours 4 O at 1.92–1.95 Å
Li ×2 at 0.4987 0.0000 0.5039; neighbours 6 O at 2.00–2.10 Å
Cr ×4 at 0.7595 0.2577 0.0116; neighbours 6 O at 1.77–2.02 Å
Cr ×2 at 0.4996 0.0000 0.9986; neighbours 6 O at 1.94–2.02 Å
Fe ×2 at 0.8821 0.0000 0.6442; neighbours 4 O at 1.86–1.94 Å
O ×2 at 0.7614 0.5000 0.7824; neighbours 1 Li at 1.92 Å, 3 Cr at 1.94 Å
O ×2 at 0.7436 0.5000 0.2046; neighbours 2 Cr at 1.85 Å, 2 Li at 1.95–2.10 Å
O ×4 at 0.9764 0.2629 0.2112; neighbours 2 Cr at 1.77–1.94 Å, 2 Li at 1.93–2.09 Å
O ×4 at 0.5146 0.7624 0.7708; neighbours 1 Fe at 1.86 Å, 2 Cr at 1.97–2.00 Å, 1 Li at 2.00 Å
O ×2 at 0.7442 0.0000 0.7705; neighbours 1 Fe at 1.90 Å, 2 Cr at 1.99 Å, 1 Li at 2.01 Å
O ×2 at 0.7466 0.0000 0.2336; neighbours 1 Fe at 1.94 Å, 3 Cr at 2.02 Å
Volume 136.4 Å³ per formula unit, formation energy -2855 kJ/mol

### Li2Cr2FeO6
Space group P1 (No. 1), 22 atoms in the conventional cell
Cell: a = 5.006 Å, b = 5.016 Å, c = 9.949 Å, α = 86.25 °, β = 83.61 °, γ = 60.10 °
Li ×1 at 0.0891 0.5982 0.7618; neighbours 5 O at 1.99–2.20 Å
Li ×1 at 0.3260 0.5817 0.2384; neighbours 5 O at 1.99–2.21 Å
Li ×1 at 0.7372 0.2811 0.7610; neighbours 5 O at 2.06–2.16 Å
Li ×1 at 0.9983 0.2662 0.2383; neighbours 5 O at 2.04–2.18 Å
Cr ×1 at 0.1220 0.7473 0.4998; neighbours 6 O at 1.95–1.99 Å
Cr ×1 at 0.3623 0.2808 0.9994; neighbours 6 O at 1.93–1.98 Å
Cr ×1 at 0.6907 0.6236 0.9997; neighbours 6 O at 1.94–1.98 Å
Cr ×1 at 0.7848 0.4212 0.4983; neighbours 6 O at 1.85–1.97 Å
Fe ×1 at 0.0267 0.9517 0.9997; neighbours 6 O at 1.95–2.03 Å
Fe ×1 at 0.4541 0.0811 0.5037; neighbours 6 O at 1.99–2.07 Å
O ×1 at 0.0153 0.5986 0.1055; neighbours 2 Cr at 1.93–1.98 Å, 1 Fe at 2.02 Å, 2 Li at 2.09–2.12 Å
O ×1 at 0.0401 0.3042 0.8928; neighbours 2 Cr at 1.94–1.98 Å, 2 Li at 1.99–2.16 Å, 1 Fe at 2.03 Å
O ×1 at 0.1417 0.4171 0.3921; neighbours 2 Cr at 1.96–1.99 Å, 1 Fe at 2.01 Å, 2 Li at 2.04–2.09 Å
O ×1 at 0.4357 0.4157 0.6083; neighbours 2 Cr at 1.97–1.98 Å, 1 Fe at 1.99 Å, 2 Li at 2.05–2.10 Å
O ×1 at 0.0801 0.0873 0.6030; neighbours 2 Cr at 1.93–1.96 Å, 1 Fe at 2.00 Å, 1 Li at 2.07 Å
O ×1 at 0.3315 0.9513 0.1060; neighbours 1 Fe at 1.95 Å, 2 Cr at 1.97 Å, 2 Li at 2.04–2.21 Å
O ×1 at 0.7197 0.9567 0.8933; neighbours 1 Fe at 1.95 Å, 2 Cr at 1.97 Å, 2 Li at 2.06–2.20 Å
O ×1 at 0.3885 0.6045 0.8937; neighbours 2 Cr at 1.93–1.98 Å, 1 Fe at 2.02 Å, 2 Li at 2.09–2.11 Å
O ×1 at 0.8198 0.0939 0.3980; neighbours 2 Cr at 1.90–1.96 Å, 1 Fe at 2.03 Å, 1 Li at 2.08 Å
O ×1 at 0.4877 0.7238 0.3964; neighbours 2 Cr at 1.85–1.95 Å, 1 Fe at 2.07 Å, 1 Li at 2.15 Å
O ×1 at 0.7853 0.7155 0.6042; neighbours 2 Cr at 1.87–1.95 Å, 1 Fe at 2.05 Å, 1 Li at 2.15 Å
O ×1 at 0.6635 0.2985 0.1065; neighbours 2 Cr at 1.94–1.98 Å, 2 Li at 1.99–2.18 Å, 1 Fe at 2.03 Å
Volume 107.6 Å³ per formula unit, formation energy -2191 kJ/mol

### Li4CrFe3O8
Space group P-1 (No. 2), 32 atoms in the conventional cell
Cell: a = 5.081 Å, b = 7.733 Å, c = 7.733 Å, α = 81.79 °, β = 70.96 °, γ = 83.76 °
Li ×1 at 0.0000 0.0000 0.0000; neighbours 6 O at 2.12–2.15 Å
Li ×2 at 0.9994 0.2495 0.2507; neighbours 6 O at 2.11–2.15 Å
Li ×2 at 0.9997 0.6250 0.1254; neighbours 6 O at 2.12–2.15 Å
Li ×2 at 0.9991 0.1274 0.6246; neighbours 6 O at 2.11–2.17 Å
Li ×1 at 0.0000 0.5000 0.5000; neighbours 6 O at 2.12 Å
Cr ×2 at 0.4998 0.3132 0.5622; neighbours 6 O at 1.99 Å
Fe ×2 at 0.5001 0.0620 0.3131; neighbours 6 O at 2.02 Å
Fe ×2 at 0.5003 0.4374 0.1883; neighbours 6 O at 2.02 Å
Fe ×2 at 0.5004 0.8122 0.0630; neighbours 6 O at 2.02 Å
O ×2 at 0.2691 0.0306 0.1522; neighbours 3 Fe at 2.02 Å, 3 Li at 2.12 Å
O ×2 at 0.7311 0.2192 0.0976; neighbours 3 Fe at 2.02 Å, 3 Li at 2.12 Å
O ×2 at 0.2686 0.4059 0.0278; neighbours 3 Fe at 2.02 Å, 3 Li at 2.12 Å
O ×2 at 0.7284 0.0979 0.4737; neighbours 1 Cr at 1.99 Å, 2 Fe at 2.02 Å, 3 Li at 2.11–2.17 Å
O ×2 at 0.2719 0.2804 0.4044; neighbours 1 Cr at 1.99 Å, 2 Fe at 2.02 Å, 3 Li at 2.11–2.15 Å
O ×2 at 0.2722 0.6555 0.2793; neighbours 1 Cr at 1.99 Å, 2 Fe at 2.02 Å, 3 Li at 2.11–2.15 Å
O ×2 at 0.7262 0.4702 0.3514; neighbours 2 Cr at 1.99 Å, 1 Fe at 2.02 Å, 3 Li at 2.12–2.15 Å
O ×2 at 0.2712 0.1579 0.7742; neighbours 1 Cr at 1.99 Å, 2 Fe at 2.02 Å, 3 Li at 2.12–2.15 Å
Volume 141.8 Å³ per formula unit, formation energy -3200 kJ/mol

### Li4Cr5Fe3O16
Space group Cm (No. 8), 56 atoms in the conventional cell
Cell: a = 10.033 Å, b = 5.751 Å, c = 9.341 Å, β = 91.33 °
Li ×2 at 0.3364 0.0000 0.1050; neighbours 4 O at 1.90–1.94 Å
Li ×2 at 0.4982 0.5000 0.0062; neighbours 4 O at 1.73–1.95 Å
Li ×2 at 0.4987 0.5000 0.5042; neighbours 4 O at 1.73–1.95 Å
Li ×2 at 0.1689 0.5000 0.6043; neighbours 4 O at 1.92–2.00 Å
Cr ×4 at 0.4171 0.7532 0.7902; neighbours 6 O at 1.86–1.95 Å
Cr ×2 at 0.3296 0.0000 0.5160; neighbours 6 O at 1.93–2.02 Å
Cr ×2 at 0.3330 0.5000 0.2931; neighbours 6 O at 1.85–1.96 Å
Cr ×2 at 0.1648 0.5000 0.0186; neighbours 6 O at 1.93–2.11 Å
Fe ×2 at 0.1717 0.0000 0.7826; neighbours 6 O at 1.95–2.07 Å
Fe ×4 at 0.0884 0.2541 0.2850; neighbours 6 O at 1.93–2.12 Å
O ×4 at 0.4071 0.7449 0.3962; neighbours 2 Cr at 1.85–2.01 Å, 1 Li at 1.95 Å, 1 Fe at 2.12 Å
O ×2 at 0.4790 0.0000 0.6650; neighbours 3 Cr at 1.95–2.02 Å, 1 Li at 2.00 Å
O ×2 at 0.3370 0.0000 0.8982; neighbours 2 Cr at 1.93 Å, 1 Li at 1.93 Å, 1 Fe at 1.96 Å
O ×2 at 0.4963 0.5000 0.6893; neighbours 1 Li at 1.73 Å, 2 Cr at 1.92 Å, 1 Fe at 1.95 Å
O ×2 at 0.4967 0.5000 0.1915; neighbours 1 Li at 1.73 Å, 1 Cr at 1.92 Å, 2 Fe at 1.93 Å
O ×4 at 0.2664 0.7744 0.6591; neighbours 1 Li at 1.92 Å, 2 Cr at 1.93–1.98 Å, 1 Fe at 1.99 Å
O ×2 at 0.3343 0.5000 0.8898; neighbours 3 Cr at 1.93–2.11 Å, 1 Li at 1.95 Å
O ×2 at 0.1638 0.0000 0.4066; neighbours 1 Li at 1.91 Å, 1 Cr at 1.93 Å, 2 Fe at 1.99 Å
O ×4 at 0.2464 0.2848 0.1570; neighbours 1 Li at 1.94 Å, 2 Cr at 1.96 Å, 1 Fe at 2.02 Å
O ×2 at 0.1697 0.5000 0.3987; neighbours 1 Li at 1.92 Å, 1 Cr at 1.93 Å, 2 Fe at 1.94 Å
O ×4 at 0.0752 0.2545 0.8975; neighbours 2 Cr at 1.86–2.01 Å, 1 Li at 1.95 Å, 1 Fe at 2.07 Å
O ×2 at 0.0215 0.5000 0.1533; neighbours 1 Li at 1.90 Å, 1 Cr at 1.93 Å, 2 Fe at 1.98 Å
Volume 269.4 Å³ per formula unit, formation energy -5431 kJ/mol